Isostructural L2NaInI6, L = K, Rb and Cs, Fm-3m (No. 225) (computed, ±3 kJ/mol per atom)

| compound | a (Å) | volume per formula unit (Å³) | L–I distance (Å) | formation energy from the elements (kJ/mol) |
| --- | --- | --- | --- | --- |
| K2NaInI6 | 11.809 | 411.7 | 4.18 | -1084 |
| Rb2NaInI6 | 11.831 | 414.0 | 4.18 | -1138 |
| Cs2NaInI6 | 11.883 | 419.5 | 4.20 | -1211 |


Mixtures of solids and their lowest-energy products at 0 K

InI3 + ZrI4: no products of lower energy found

HfCl4 + LiCl: no products of lower energy found

2 Al2Se3 + 6 Cu ⟶ Cu3Al + 3 CuAlSe2
Formation energies (kcal/mol): Al2Se3 -121.5; Cu 0.0; Cu3Al -17.7; CuAlSe2 -78.2.
ΔE = 1×(-17.7) + 3×(-78.2) − 2×(-121.5) − 6×(0.0) ≈ -9 ± 14 kcal/mol

BiI3 + Tm ⟶ Bi + TmI3
Formation energies (kcal/mol): BiI3 -37; Tm 0; Bi 0; TmI3 -137.
ΔE = 1×(0) + 1×(-137) − 1×(-37) − 1×(0) = -100 ± 2 kcal/mol

PdF2 + Xe: no products of lower energy found

TcS2 + PdS2: no products of lower energy found

Tm2Se3 + Ga2Se3: no products of lower energy found

3 MgCl2 + 2 Ac ⟶ 3 Mg + 2 AcCl3
Formation energies (kcal/mol): MgCl2 -153.8; Ac 0.0; Mg 0.0; AcCl3 -265.0.
ΔE = 3×(0.0) + 2×(-265.0) − 3×(-153.8) − 2×(0.0) ≈ -69 ± 5 kcal/mol

Sc2Se3 + Nd2Se3: no products of lower energy found

OsSe2 + 2 Sn ⟶ Os + 2 SnSe
Formation energies (kcal/mol): OsSe2 -21; Sn 0; Os 0; SnSe -23.
ΔE = 1×(0) + 2×(-23) − 1×(-21) − 2×(0) = -25 ± 4 kcal/mol


InI3 + Sc ⟶ In + ScI3   -66 ± 2 kcal/mol
Sc2Se3 + Th ⟶ 2 ScSe + ThSe   -18 ± 5 kcal/mol
GeTe + CaTe: no products of lower energy found
2 TlF3 + 2 Cu ⟶ CuF2 + Tl2CuF4   -68 ± 5 kcal/mol
AlF3 + XeF6: no products of lower energy found
CdI2 + EuI2: no products of lower energy found
InI3 + PI3: no products of lower energy found
SnSe2 + CeSe2: no products of lower energy found